Relaxed crystal structures (calculated, from a machine-learned potential, ±0.7 kcal/mol per atom)

### Li2Fe3P4O14
Space group P2_1/c (No. 14), 46 atoms in the conventional cell
Cell: a = 7.020 Å, b = 9.384 Å, c = 9.404 Å, β = 121.58 °
Li ×4 at 0.7718 0.4499 0.3973; neighbours 4 O at 1.90–2.01 Å
Fe ×4 at 0.8826 0.7277 0.0081; neighbours 5 O at 1.97–2.10 Å
Fe ×2 at 0.5000 0.0000 0.5000; neighbours 6 O at 2.10–2.36 Å
P ×4 at 0.5966 0.3259 0.7396; neighbours 4 O at 1.50–1.61 Å
P ×4 at 0.9202 0.5344 0.7465; neighbours 4 O at 1.49–1.59 Å
O ×4 at 0.0620 0.4340 0.4051; neighbours 1 P at 1.52 Å, 2 Li at 1.93–2.01 Å, 1 Fe at 2.06 Å
O ×4 at 0.7248 0.0807 0.1721; neighbours 2 P at 1.59–1.61 Å
O ×4 at 0.8675 0.9640 0.6140; neighbours 1 P at 1.53 Å, 2 Fe at 2.09–2.24 Å
O ×4 at 0.8470 0.6651 0.7957; neighbours 1 P at 1.49 Å, 1 Fe at 1.97 Å
O ×4 at 0.4565 0.4285 0.7738; neighbours 1 P at 1.53 Å, 1 Li at 1.94 Å, 1 Fe at 2.10 Å
O ×4 at 0.4604 0.2237 0.5956; neighbours 1 P at 1.52 Å, 2 Fe at 2.07–2.36 Å
O ×4 at 0.2272 0.7479 0.1042; neighbours 1 P at 1.50 Å, 1 Li at 1.90 Å, 1 Fe at 2.10 Å
Volume 263.9 Å³ per formula unit, formation energy -1240 kcal/mol

---

### LiFe4P3O12
Space group Pnma (No. 62), 80 atoms in the conventional cell
Cell: a = 6.268 Å, b = 14.109 Å, c = 9.835 Å
Li ×4 at 0.0645 0.7500 0.7404; neighbours 5 O at 1.93–2.27 Å
Fe ×8 at 0.8776 0.6191 0.1537; neighbours 5 O at 2.00–2.41 Å
Fe ×8 at 0.6434 0.4063 0.0604; neighbours 6 O at 2.06–2.27 Å
P ×8 at 0.1419 0.4260 0.1315; neighbours 4 O at 1.52–1.57 Å
P ×4 at 0.4917 0.7500 0.0921; neighbours 4 O at 1.53–1.55 Å
O ×8 at 0.7115 0.1474 0.2644; neighbours 1 P at 1.52 Å, 2 Li at 2.02–2.27 Å, 1 Fe at 2.19 Å
O ×8 at 0.4669 0.3867 0.4644; neighbours 1 P at 1.55 Å, 2 Fe at 2.06–2.10 Å
O ×8 at 0.9338 0.0123 0.7887; neighbours 1 P at 1.53 Å, 1 Fe at 2.00 Å
O ×4 at 0.5557 0.2500 0.0601; neighbours 1 P at 1.53 Å, 1 Li at 1.93 Å, 2 Fe at 2.27 Å
O ×8 at 0.8943 0.8411 0.3511; neighbours 1 P at 1.53 Å, 2 Fe at 2.02–2.27 Å
O ×4 at 0.7351 0.7500 0.1180; neighbours 1 P at 1.55 Å, 2 Fe at 2.08 Å
O ×8 at 0.1753 0.5496 0.5288; neighbours 1 P at 1.57 Å, 3 Fe at 2.12–2.41 Å
Volume 217.4 Å³ per formula unit, formation energy -1012 kcal/mol

---

### LiFePO4
Space group C2 (No. 5), 28 atoms in the conventional cell
Cell: a = 9.450 Å, b = 4.830 Å, c = 6.212 Å, β = 90.43 °
Li ×4 at 0.6767 0.0029 0.2491; neighbours 4 O at 1.97–2.20 Å
Fe ×2 at 0.0000 0.9789 0.5000; neighbours 6 O at 2.07–2.29 Å
Fe ×2 at 0.5000 0.4759 0.0000; neighbours 6 O at 2.07–2.32 Å
P ×4 at 0.6879 0.0050 0.7489; neighbours 4 O at 1.52–1.58 Å
O ×4 at 0.6469 0.5520 0.2490; neighbours 1 P at 1.58 Å, 2 Fe at 2.10–2.12 Å, 1 Li at 2.20 Å
O ×4 at 0.6343 0.1444 0.9517; neighbours 1 P at 1.52 Å, 1 Li at 2.01 Å, 1 Fe at 2.07 Å
O ×4 at 0.6347 0.1454 0.5451; neighbours 1 P at 1.52 Å, 1 Li at 2.01 Å, 1 Fe at 2.07 Å
O ×4 at 0.6401 0.6991 0.7482; neighbours 1 P at 1.55 Å, 1 Li at 1.97 Å, 2 Fe at 2.29–2.32 Å
Volume 70.9 Å³ per formula unit, formation energy -369 kcal/mol

---

### LiFeP2O7
Space group P1 (No. 1), 44 atoms in the conventional cell
Cell: a = 6.383 Å, b = 9.240 Å, c = 10.415 Å, α = 63.98 °, β = 84.70 °, γ = 74.02 °
Li ×1 at 0.9499 0.0565 0.9527; neighbours 5 O at 1.97–2.20 Å
Li ×1 at 0.1557 0.0660 0.4916; neighbours 3 O at 1.86–1.94 Å
Li ×1 at 0.8554 0.9220 0.5012; neighbours 3 O at 1.84–1.92 Å
Li ×1 at 0.4711 0.4988 0.0152; neighbours 5 O at 2.02–2.18 Å
Fe ×1 at 0.2904 0.0963 0.7791; neighbours 6 O at 1.92–2.12 Å
Fe ×1 at 0.3723 0.4900 0.7507; neighbours 6 O at 1.98–2.09 Å
Fe ×1 at 0.6471 0.4993 0.2495; neighbours 6 O at 1.97–2.07 Å
Fe ×1 at 0.7295 0.8925 0.2134; neighbours 6 O at 1.94–2.15 Å
P ×1 at 0.6103 0.6776 0.4666; neighbours 4 O at 1.50–1.58 Å
P ×1 at 0.4056 0.3117 0.5294; neighbours 4 O at 1.50–1.57 Å
P ×1 at 0.1051 0.8055 0.7960; neighbours 4 O at 1.49–1.59 Å
P ×1 at 0.3112 0.1796 0.0512; neighbours 4 O at 1.51–1.59 Å
P ×1 at 0.8917 0.4334 0.7107; neighbours 4 O at 1.51–1.61 Å
P ×1 at 0.6996 0.8101 0.9440; neighbours 4 O at 1.50–1.59 Å
P ×1 at 0.1223 0.5554 0.2859; neighbours 4 O at 1.51–1.62 Å
P ×1 at 0.9031 0.1867 0.1974; neighbours 4 O at 1.49–1.59 Å
O ×1 at 0.4117 0.6551 0.5540; neighbours 1 P at 1.50 Å, 1 Fe at 1.99 Å
O ×1 at 0.0588 0.5144 0.7251; neighbours 1 P at 1.51 Å, 1 Fe at 1.98 Å
O ×1 at 0.0906 0.2643 0.1042; neighbours 2 P at 1.59 Å
O ×1 at 0.9742 0.0878 0.3513; neighbours 1 P at 1.49 Å, 2 Li at 1.86–1.92 Å
O ×1 at 0.0359 0.8967 0.6415; neighbours 1 P at 1.49 Å, 2 Li at 1.84–1.94 Å
O ×1 at 0.9212 0.7257 0.8927; neighbours 2 P at 1.59 Å
O ×1 at 0.9604 0.4681 0.2747; neighbours 1 P at 1.52 Å, 1 Fe at 1.97 Å
O ×1 at 0.9866 0.2516 0.7407; neighbours 1 P at 1.52 Å, 1 Fe at 2.02 Å, 1 Li at 2.20 Å
O ×1 at 0.7490 0.9059 0.0200; neighbours 1 P at 1.52 Å, 1 Fe at 1.96 Å, 1 Li at 2.01 Å
O ×1 at 0.8095 0.5237 0.5453; neighbours 2 P at 1.58–1.61 Å
O ×1 at 0.6786 0.8366 0.4306; neighbours 1 P at 1.53 Å, 1 Li at 1.89 Å, 1 Fe at 2.10 Å
O ×1 at 0.5644 0.9306 0.8094; neighbours 1 P at 1.51 Å, 1 Fe at 1.92 Å
O ×1 at 0.6876 0.4602 0.7919; neighbours 1 P at 1.51 Å, 1 Fe at 2.02 Å
O ×1 at 0.8640 0.0771 0.1321; neighbours 1 P at 1.53 Å, 1 Fe at 1.94 Å, 1 Li at 1.97 Å
O ×1 at 0.6102 0.6669 0.0439; neighbours 1 P at 1.50 Å, 1 Fe at 2.01 Å, 1 Li at 2.12 Å
O ×1 at 0.2555 0.0963 0.9662; neighbours 1 P at 1.52 Å, 1 Fe at 1.94 Å, 1 Li at 2.11 Å
O ×1 at 0.7079 0.3354 0.1691; neighbours 1 P at 1.52 Å, 1 Fe at 1.97 Å, 1 Li at 2.05 Å
O ×1 at 0.6063 0.3317 0.4440; neighbours 1 P at 1.50 Å, 1 Fe at 1.99 Å
O ×1 at 0.5901 0.6833 0.3172; neighbours 1 P at 1.55 Å, 2 Fe at 2.04–2.15 Å
O ×1 at 0.3026 0.6568 0.8296; neighbours 1 P at 1.52 Å, 1 Fe at 1.98 Å, 1 Li at 2.02 Å
O ×1 at 0.4253 0.3036 0.6799; neighbours 1 P at 1.55 Å, 2 Fe at 2.09–2.12 Å
O ×1 at 0.4039 0.3245 0.9577; neighbours 1 P at 1.51 Å, 1 Fe at 2.01 Å, 1 Li at 2.10 Å
O ×1 at 0.1369 0.9234 0.8540; neighbours 1 P at 1.52 Å, 1 Fe at 1.94 Å, 1 Li at 2.02 Å
O ×1 at 0.3255 0.5289 0.2031; neighbours 1 P at 1.51 Å, 1 Fe at 2.07 Å, 1 Li at 2.18 Å
O ×1 at 0.4458 0.0523 0.1839; neighbours 1 P at 1.51 Å, 1 Fe at 1.95 Å
O ×1 at 0.3330 0.1547 0.5631; neighbours 1 P at 1.53 Å, 1 Li at 1.93 Å, 1 Fe at 2.08 Å
O ×1 at 0.2099 0.4672 0.4502; neighbours 2 P at 1.57–1.62 Å
O ×1 at 0.0183 0.7336 0.2603; neighbours 1 P at 1.51 Å, 1 Fe at 1.96 Å
Volume 132.6 Å³ per formula unit, formation energy -603 kcal/mol

---

### LiFe2P3O12
Space group C2/m (No. 12), 72 atoms in the conventional cell
Cell: a = 7.864 Å, b = 5.226 Å, c = 18.821 Å, β = 90.56 °
Li ×4 at 0.0032 0.0000 0.3336; neighbours 6 O at 2.10–2.15 Å
Fe ×4 at 0.9941 0.0000 0.8320; neighbours 6 O at 1.91–2.12 Å
Fe ×2 at 0.5000 0.5000 0.0000; neighbours 6 O at 1.91–2.07 Å
Fe ×2 at 0.0000 0.0000 0.5000; neighbours 6 O at 1.90–2.02 Å
P ×4 at 0.3567 0.0000 0.7554; neighbours 4 O at 1.50–1.59 Å
P ×4 at 0.3502 0.0000 0.0821; neighbours 4 O at 1.51–1.56 Å
P ×4 at 0.6385 0.0000 0.5792; neighbours 4 O at 1.51–1.58 Å
O ×8 at 0.4626 0.7567 0.7544; neighbours 1 P at 1.52 Å, 1 Fe at 2.00 Å, 1 Li at 2.15 Å
O ×4 at 0.2331 0.0000 0.8159; neighbours 1 P at 1.50 Å, 1 Fe at 1.91 Å
O ×8 at 0.4670 0.7558 0.4204; neighbours 1 P at 1.52 Å, 1 Fe at 2.02 Å, 1 Li at 2.13 Å
O ×4 at 0.2408 0.0000 0.0156; neighbours 1 P at 1.51 Å, 1 Fe at 1.91 Å
O ×8 at 0.5329 0.2421 0.9178; neighbours 1 P at 1.56 Å, 2 Fe at 2.07–2.12 Å
O ×4 at 0.2694 0.0000 0.3456; neighbours 1 P at 1.58 Å, 1 Li at 2.10 Å
O ×4 at 0.7365 0.0000 0.3200; neighbours 1 P at 1.59 Å, 1 Li at 2.11 Å
O ×4 at 0.2450 0.0000 0.1488; neighbours 1 P at 1.51 Å, 1 Fe at 1.92 Å
O ×4 at 0.7625 0.0000 0.5187; neighbours 1 P at 1.51 Å, 1 Fe at 1.90 Å
Volume 193.4 Å³ per formula unit, formation energy -842 kcal/mol

---

### LiFePO4
Space group P31c (No. 159), 42 atoms in the conventional cell
Cell: a = 7.476 Å, c = 9.591 Å
Li ×6 at 0.0573 0.5999 0.4870; neighbours 5 O at 1.96–2.45 Å
Fe ×6 at 0.2292 0.9386 0.2635; neighbours 5 O at 1.95–2.57 Å
P ×2 at 0.3333 0.6667 0.1600; neighbours 4 O at 1.54 Å
P ×2 at 0.0000 0.0000 0.0034; neighbours 4 O at 1.53–1.58 Å
P ×2 at 0.3333 0.6667 0.7624; neighbours 4 O at 1.53 Å
O ×6 at 0.1004 0.8775 0.4519; neighbours 1 P at 1.53 Å, 1 Li at 1.96 Å, 1 Fe at 1.99 Å
O ×6 at 0.1899 0.7452 0.1093; neighbours 1 P at 1.54 Å, 1 Fe at 1.98 Å, 1 Li at 2.07 Å
O ×6 at 0.4022 0.8850 0.8190; neighbours 1 P at 1.54 Å, 1 Fe at 1.95 Å, 1 Li at 2.13 Å
O ×2 at 0.3333 0.6667 0.3206; neighbours 1 P at 1.54 Å, 3 Li at 2.45 Å, 3 Fe at 2.57 Å
O ×2 at 0.0000 0.0000 0.1684; neighbours 1 P at 1.58 Å, 3 Fe at 2.18 Å
O ×2 at 0.3333 0.6667 0.6029; neighbours 1 P at 1.53 Å, 3 Li at 2.17 Å
Volume 77.4 Å³ per formula unit, formation energy -368 kcal/mol

---

### LiFeP2O7
Space group P2_1/c (No. 14), 44 atoms in the conventional cell
Cell: a = 5.083 Å, b = 8.040 Å, c = 13.556 Å, β = 107.69 °
Li ×4 at 0.9181 0.2543 0.7263; neighbours 4 O at 1.90–2.10 Å
Fe ×4 at 0.3380 0.3481 0.1207; neighbours 6 O at 1.92–2.13 Å
P ×4 at 0.7231 0.2088 0.4780; neighbours 4 O at 1.51–1.59 Å
P ×4 at 0.4751 0.9565 0.1866; neighbours 4 O at 1.51–1.58 Å
O ×4 at 0.6900 0.0594 0.7368; neighbours 1 P at 1.53 Å, 1 Li at 1.98 Å, 1 Fe at 2.13 Å
O ×4 at 0.2677 0.3530 0.2666; neighbours 1 P at 1.52 Å, 1 Li at 1.90 Å, 1 Fe at 2.11 Å
O ×4 at 0.5475 0.8253 0.5011; neighbours 1 P at 1.51 Å, 1 Fe at 1.92 Å
O ×4 at 0.2133 0.5814 0.0935; neighbours 1 P at 1.51 Å, 1 Fe at 1.98 Å
O ×4 at 0.4586 0.6332 0.3343; neighbours 1 P at 1.51 Å, 1 Fe at 2.01 Å, 1 Li at 2.05 Å
O ×4 at 0.7005 0.3855 0.4226; neighbours 2 P at 1.58 Å
O ×4 at 0.0399 0.7359 0.9227; neighbours 1 P at 1.53 Å, 1 Fe at 1.95 Å, 1 Li at 2.10 Å
Volume 132.0 Å³ per formula unit, formation energy -600 kcal/mol

---

### LiFePO4
Space group P-1 (No. 2), 28 atoms in the conventional cell
Cell: a = 5.865 Å, b = 6.477 Å, c = 8.469 Å, α = 100.41 °, β = 95.31 °, γ = 99.81 °
Li ×2 at 0.7040 0.5853 0.3328; neighbours 3 O at 1.91–2.02 Å
Li ×2 at 0.4656 0.9950 0.7103; neighbours 4 O at 1.85–1.93 Å
Fe ×2 at 0.0083 0.1809 0.2741; neighbours 5 O at 2.00–2.32 Å
Fe ×2 at 0.8008 0.3127 0.9101; neighbours 6 O at 2.02–2.28 Å
P ×2 at 0.2317 0.6470 0.4075; neighbours 4 O at 1.53 Å
P ×2 at 0.3031 0.1857 0.0286; neighbours 4 O at 1.52–1.56 Å
O ×2 at 0.5516 0.3124 0.0588; neighbours 1 P at 1.52 Å, 1 Fe at 2.02 Å
O ×2 at 0.2291 0.4154 0.4287; neighbours 1 P at 1.54 Å, 1 Fe at 2.00 Å, 1 Li at 2.02 Å
O ×2 at 0.0187 0.6611 0.2923; neighbours 1 P at 1.54 Å, 1 Li at 1.91 Å, 1 Fe at 2.11 Å
O ×2 at 0.7361 0.9604 0.8446; neighbours 1 P at 1.56 Å, 1 Li at 1.93 Å, 2 Fe at 2.12–2.21 Å
O ×2 at 0.1221 0.3347 0.0598; neighbours 1 P at 1.56 Å, 3 Fe at 2.14–2.32 Å
O ×2 at 0.2423 0.7861 0.5759; neighbours 1 P at 1.53 Å, 1 Li at 1.85 Å, 1 Fe at 2.04 Å
O ×2 at 0.2455 0.0498 0.8586; neighbours 1 P at 1.52 Å, 1 Li at 1.91 Å, 1 Fe at 2.01 Å
O ×2 at 0.5574 0.2759 0.6763; neighbours 1 P at 1.54 Å, 2 Li at 1.89–1.91 Å, 1 Fe at 2.28 Å
Volume 77.3 Å³ per formula unit, formation energy -377 kcal/mol